Relaxed crystal structures (computed, ±0.05 eV per atom)

### ScZrTc2
Space group P4/mmm (No. 123), 4 atoms in the conventional cell
Cell: a = 4.594 Å, c = 3.250 Å
Zr ×1; neighbours 8 Tc at 2.81 Å, 4 Sc at 3.25 Å, 2 Zr at 3.25 Å
Sc ×1; neighbours 8 Tc at 2.81 Å, 4 Zr at 3.25 Å, 2 Sc at 3.25 Å
Tc ×2; neighbours 4 Sc at 2.81 Å, 4 Zr at 2.81 Å, 6 Tc at 3.25 Å
Volume 68.6 Å³ per formula unit, formation energy -0.81 eV per formula unit
Same arrangement of atoms: NbTc2Re, Ti2OsNi, Y2RhPd, TaVRe2

---

### MgBi4W2O12
Space group P1 (No. 1), 19 atoms in the conventional cell
Cell: a = 5.461 Å, b = 5.494 Å, c = 10.152 Å, α = 100.83 °, β = 94.75 °, γ = 90.71 °
Mg ×1; neighbours 5 O at 1.99–2.57 Å
Bi ×1; neighbours 6 O at 2.16–2.64 Å
Bi ×1; neighbours 2 O at 2.21 Å
Bi ×1; neighbours 4 O at 2.14–2.20 Å
Bi ×1; neighbours 6 O at 2.16–2.61 Å
W ×1; neighbours 6 O at 1.78–2.17 Å
W ×1; neighbours 6 O at 1.78–2.15 Å
O ×1; neighbours 1 W at 1.84 Å, 1 Bi at 2.22 Å
O ×1; neighbours 1 W at 1.90 Å, 2 Bi at 2.21–2.64 Å
O ×1; neighbours 1 W at 1.84 Å, 1 Bi at 2.21 Å
O ×1; neighbours 1 W at 1.94 Å, 2 Bi at 2.41–2.55 Å, 1 Mg at 2.57 Å
O ×1; neighbours 2 W at 1.78–2.13 Å
O ×1; neighbours 2 W at 1.79–2.17 Å
O ×1; neighbours 1 Mg at 1.99 Å, 3 Bi at 2.18–2.47 Å
O ×1; neighbours 1 Mg at 2.08 Å, 3 Bi at 2.16–2.61 Å
O ×1; neighbours 1 Mg at 2.01 Å, 3 Bi at 2.14–2.61 Å
O ×1; neighbours 2 W at 1.78–2.14 Å
O ×1; neighbours 2 W at 1.79–2.15 Å
O ×1; neighbours 1 Mg at 1.99 Å, 3 Bi at 2.16–2.55 Å
Volume 298.0 Å³ per formula unit, formation energy -32.37 eV per formula unit